# YbCd3 polymorphs (computed, machine-learned potential, ±7 meV/atom)

A) Fm-3m, 90.4 Å³ per formula unit, relative energy 0 meV/atom; a = 7.123 Å
   Yb (0.000, 0.500, 0.500): 14 Cd at 3.08–3.56 Å
   Cd (0.750, 0.750, 0.250): 10 Cd at 3.08–3.56 Å, 4 Yb at 3.08 Å
   Cd (0.000, 0.000, 0.500): 8 Cd at 3.08 Å, 6 Yb at 3.56 Å
B) P6_3/mmc, 94.2 Å³ per formula unit, relative energy 10 meV/atom; a = 6.600 Å, c = 4.994 Å
   Yb (0.667, 0.333, 0.250): 12 Cd at 3.19–3.30 Å, 6 Yb at 4.56 Å
   Cd (0.319, 0.160, 0.750): 8 Cd at 3.09–3.44 Å, 4 Yb at 3.19–3.30 Å